Crystal structures (computed, ±0.03 eV/atom)

Mo3Te10I10
Space group P-1 (No. 2), 46 atoms in the conventional cell
Cell: a = 10.618 Å, b = 10.706 Å, c = 16.854 Å, α = 83.52 °, β = 76.73 °, γ = 67.45 °
Te ×2; neighbours 3 Mo at 2.66 Å
Te ×2; neighbours 1 Te at 2.71 Å, 2 Mo at 2.73–2.76 Å, 1 I at 3.24 Å
Te ×2; neighbours 1 Te at 2.71 Å, 2 Mo at 2.77–2.85 Å
Te ×2; neighbours 1 Te at 2.71 Å, 2 Mo at 2.73–2.76 Å
Te ×2; neighbours 1 Te at 2.71 Å, 2 Mo at 2.77–2.84 Å
Te ×2; neighbours 1 Te at 2.70 Å, 2 Mo at 2.74–2.76 Å, 1 I at 3.32 Å
Te ×2; neighbours 1 Te at 2.70 Å, 2 Mo at 2.78–2.83 Å
Te ×2; neighbours 3 I at 2.75–3.04 Å, 1 Mo at 2.77 Å
Te ×2; neighbours 3 I at 2.75–3.06 Å, 1 Mo at 2.78 Å
Te ×2; neighbours 3 I at 2.76–3.04 Å, 1 Mo at 2.77 Å
Mo ×2; neighbours 6 Te at 2.66–2.83 Å, 2 Mo at 2.84 Å, 1 I at 2.87 Å
Mo ×2; neighbours 6 Te at 2.66–2.85 Å, 2 Mo at 2.85 Å, 1 I at 2.88 Å
Mo ×2; neighbours 6 Te at 2.66–2.84 Å, 2 Mo at 2.84 Å, 1 I at 2.87 Å
I ×2; neighbours 1 Mo at 2.87 Å, 1 Te at 3.04 Å
I ×2; neighbours 1 Te at 2.75 Å
I ×2; neighbours 1 Te at 2.83 Å
I ×2; neighbours 1 Mo at 2.88 Å, 1 Te at 3.06 Å
I ×2; neighbours 1 Te at 2.75 Å
I ×2; neighbours 1 Te at 2.81 Å
I ×2; neighbours 1 Mo at 2.87 Å, 1 Te at 3.04 Å
I ×2; neighbours 1 Te at 2.76 Å
I ×2; neighbours 1 Te at 2.81 Å
I ×2; neighbours 2 Te at 3.24–3.32 Å
Volume 860.7 Å³ per formula unit, formation energy -0.220 eV/atom

MoTe6I3
Space group P2_1/c (No. 14), 80 atoms in the conventional cell
Cell: a = 11.337 Å, b = 16.215 Å, c = 16.989 Å, β = 113.69 °
Te ×4; neighbours 2 Mo at 2.74 Å, 1 Te at 2.77 Å
Te ×4; neighbours 2 Mo at 2.72 Å, 1 Te at 2.77 Å, 1 I at 3.18 Å
Te ×4; neighbours 2 Mo at 2.73 Å, 1 Te at 2.77 Å
Te ×4; neighbours 2 Mo at 2.73 Å, 1 Te at 2.77 Å, 1 I at 3.21 Å
Te ×4; neighbours 1 Mo at 2.85 Å, 1 I at 3.20 Å
Te ×4; neighbours 1 Te at 2.77 Å, 1 Mo at 2.80 Å, 1 I at 2.97 Å
Te ×4; neighbours 2 Te at 2.77–2.82 Å, 1 Mo at 2.85 Å
Te ×4; neighbours 1 Mo at 2.80 Å, 1 Te at 2.82 Å, 1 I at 3.13 Å
Te ×4; neighbours 1 Mo at 2.86 Å, 1 I at 3.31 Å
Te ×4; neighbours 1 Mo at 2.81 Å, 1 I at 3.01 Å
Te ×4; neighbours 1 Mo at 2.85 Å, 1 I at 3.25 Å
Te ×4; neighbours 1 Mo at 2.79 Å, 1 I at 3.20 Å
Mo ×4; neighbours 8 Te at 2.73–2.85 Å, 1 Mo at 2.95 Å
Mo ×4; neighbours 8 Te at 2.72–2.86 Å, 1 Mo at 2.95 Å
I ×4; neighbours 1 Te at 3.20 Å
I ×4; neighbours 1 Te at 2.97 Å
I ×4; neighbours 2 Te at 3.13–3.21 Å
I ×4; neighbours 2 Te at 3.18 Å
I ×4; neighbours 2 Te at 3.25–3.31 Å
I ×4; neighbours 1 Te at 3.01 Å
Volume 357.5 Å³ per formula unit, formation energy -0.167 eV/atom

Mo6Te21I22
Space group P1 (No. 1), 49 atoms in the conventional cell
Cell: a = 9.524 Å, b = 12.376 Å, c = 17.316 Å, α = 94.86 °, β = 102.17 °, γ = 110.19 °
Te ×1; neighbours 1 I at 2.77 Å, 2 Mo at 2.83 Å, 1 Te at 3.17 Å
Te ×1; neighbours 3 Te at 2.87–3.17 Å, 1 Mo at 2.91 Å
Te ×1; neighbours 1 Mo at 2.78 Å, 1 I at 2.79 Å, 1 Te at 3.12 Å
Te ×1; neighbours 2 Mo at 2.73–2.78 Å, 2 I at 2.93–3.02 Å
Te ×1; neighbours 1 Mo at 2.58 Å, 1 Te at 2.77 Å
Te ×1; neighbours 1 Mo at 2.55 Å, 1 I at 3.04 Å
Te ×1; neighbours 4 I at 2.78–3.25 Å
Te ×1; neighbours 3 Mo at 2.68–2.77 Å
Te ×1; neighbours 2 Te at 2.77–2.87 Å, 1 Mo at 2.87 Å
Te ×1; neighbours 2 Mo at 2.64–2.71 Å, 1 I at 3.03 Å
Te ×1; neighbours 2 Mo at 2.71–2.86 Å, 1 I at 2.80 Å, 1 Te at 2.95 Å
Te ×1; neighbours 2 I at 2.74–3.18 Å, 1 Mo at 2.81 Å, 1 Te at 2.94 Å
Te ×1; neighbours 3 Mo at 2.70–2.84 Å, 1 Te at 3.12 Å
Te ×1; neighbours 1 Te at 2.69 Å, 2 I at 2.85–3.15 Å
Te ×1; neighbours 1 Mo at 2.66 Å, 1 I at 2.80 Å
Te ×1; neighbours 1 Te at 2.77 Å, 2 Mo at 2.80–2.92 Å
Te ×1; neighbours 2 Mo at 2.75–2.94 Å, 2 Te at 2.77–2.95 Å
Te ×1; neighbours 3 I at 2.73–3.02 Å, 1 Mo at 2.78 Å
Te ×1; neighbours 1 Mo at 2.70 Å, 2 Te at 2.78–2.94 Å
Te ×1; neighbours 2 Te at 2.69–2.88 Å
Te ×1; neighbours 1 Mo at 2.64 Å, 1 Te at 2.78 Å
Mo ×1; neighbours 1 Mo at 2.49 Å, 6 Te at 2.71–2.94 Å, 1 I at 2.91 Å
Mo ×1; neighbours 1 Mo at 2.46 Å, 4 Te at 2.68–2.81 Å, 2 I at 2.82–2.84 Å
Mo ×1; neighbours 5 Te at 2.58–2.87 Å, 1 I at 2.71 Å
Mo ×1; neighbours 5 Te at 2.55–2.91 Å, 2 I at 2.88–2.93 Å
Mo ×1; neighbours 1 Mo at 2.49 Å, 4 Te at 2.70–2.86 Å, 2 I at 2.76–2.92 Å
Mo ×1; neighbours 1 Mo at 2.46 Å, 4 Te at 2.64–2.78 Å, 2 I at 2.81–2.92 Å
I ×1; neighbours 1 Mo at 2.91 Å, 1 Te at 3.04 Å
I ×1; neighbours 1 Mo at 2.93 Å
I ×1; neighbours 1 Mo at 2.84 Å, 1 I at 3.06 Å
I ×1; neighbours 2 Te at 2.97–3.03 Å
I ×1; neighbours 1 I at 2.82 Å
I ×1; neighbours 1 Te at 2.93 Å
I ×1; neighbours 1 Mo at 2.92 Å, 1 Te at 2.96 Å
I ×1; neighbours 1 Mo at 2.82 Å, 1 Te at 3.02 Å
I ×1; neighbours 1 Te at 2.90 Å
I ×1; neighbours 1 Te at 2.80 Å
I ×1; neighbours 1 Te at 2.73 Å
I ×1; neighbours 1 Te at 2.80 Å
I ×1; neighbours 1 Te at 2.74 Å
I ×1; neighbours 1 Te at 2.85 Å
I ×1; neighbours 1 Mo at 2.76 Å, 1 Te at 3.25 Å
I ×1; neighbours 1 Te at 2.79 Å
I ×1; neighbours 1 Te at 2.77 Å
I ×1; neighbours 1 Te at 2.78 Å
I ×1; neighbours 2 I at 2.82–3.06 Å
I ×1; neighbours 1 Mo at 2.92 Å, 1 Te at 3.02 Å
I ×1; neighbours 2 Mo at 2.71–2.88 Å, 1 Te at 3.18 Å
I ×1; neighbours 1 Mo at 2.81 Å, 1 Te at 3.15 Å
Volume 1844.8 Å³ per formula unit, formation energy -0.002 eV/atom

N4I
Space group P1 (No. 1), 20 atoms in the conventional cell
Cell: a = 6.393 Å, b = 7.945 Å, c = 10.771 Å, α = 99.66 °, β = 96.61 °, γ = 96.77 °
I ×1; neighbours 1 I at 2.67 Å
I ×1; neighbours 1 I at 2.67 Å
I ×1; neighbours 1 I at 2.67 Å
I ×1; neighbours 1 I at 2.67 Å
N ×1; neighbours 1 N at 1.10 Å
N ×1; neighbours 1 N at 1.10 Å
N ×1; neighbours 1 N at 1.10 Å
N ×1; neighbours 1 N at 1.10 Å
N ×1; neighbours 1 N at 1.10 Å
N ×1; neighbours 1 N at 1.10 Å
N ×1; neighbours 1 N at 1.10 Å
N ×1; neighbours 1 N at 1.10 Å
N ×1; neighbours 1 N at 1.10 Å
N ×1; neighbours 1 N at 1.10 Å
N ×1; neighbours 1 N at 1.10 Å
N ×1; neighbours 1 N at 1.10 Å
N ×1; neighbours 1 N at 1.10 Å
N ×1; neighbours 1 N at 1.10 Å
N ×1; neighbours 1 N at 1.10 Å
N ×1; neighbours 1 N at 1.10 Å
Volume 132.6 Å³ per formula unit, formation energy -0.009 eV/atom

N4I
Space group P2_12_12_1 (No. 19), 20 atoms in the conventional cell
Cell: a = 4.972 Å, b = 6.726 Å, c = 8.116 Å
I ×4; neighbours 4 N at 2.04–2.48 Å
N ×4; neighbours 1 N at 1.29 Å, 1 I at 2.23 Å
N ×4; neighbours 3 N at 1.29–1.36 Å, 1 I at 2.48 Å
N ×4; neighbours 1 N at 1.36 Å, 1 I at 2.04 Å
N ×4; neighbours 1 N at 1.33 Å, 1 I at 2.11 Å
Volume 67.9 Å³ per formula unit, formation energy 1.777 eV/atom

NI
Space group Fm-3m (No. 225), 8 atoms in the conventional cell
Cell: a = 5.203 Å
I ×4
N ×4
Volume 35.2 Å³ per formula unit, formation energy 2.189 eV/atom